Relaxed crystal structures (calculated, from a machine-learned potential, ±0.05 eV/atom)

KDy3F10
Space group Fm-3m (No. 225), 112 atoms in the conventional cell
Cell: a = 11.573 Å
K ×8 at 0.7500 0.2500 0.7500
Dy ×24 at 0.7401 0.0000 0.5000
F ×48 at 0.5000 0.1660 0.1660
F ×32 at 0.6121 0.1121 0.6121
Volume 193.8 Å³ per formula unit, formation energy -4.227 eV/atom
Same arrangement of atoms: RbSm3F10, RbGd3F10, RbBi3F10, KEr3F10

MnZr3F6
Space group R32 (No. 155), 30 atoms in the conventional cell
Cell: a = 5.642 Å, c = 20.185 Å
Zr ×9 at 0.3323 0.3333 0.8333
Mn ×3 at 0.0000 0.0000 0.0000
F ×18 at 0.6233 0.9536 0.7350
Volume 185.4 Å³ per formula unit, formation energy -2.441 eV/atom
Same arrangement of atoms: MnHf3F6

FeNSe
Space group C2 (No. 5), 12 atoms in the conventional cell
Cell: a = 5.449 Å, b = 5.421 Å, c = 8.879 Å, β = 103.27 °
Fe ×2 at 0.0000 0.9980 0.5000
Fe ×2 at 0.0000 0.4981 0.5000
Se ×4 at 0.8142 0.2479 0.6715
N ×4 at 0.9035 0.7521 0.9661
Volume 63.8 Å³ per formula unit, formation energy -0.186 eV/atom

AgH10N8S8ClO6
Space group P2_1/c (No. 14), 136 atoms in the conventional cell
Cell: a = 11.244 Å, b = 14.544 Å, c = 11.250 Å, β = 104.67 °
Ag ×4 at 0.0014 0.3179 0.2612
H ×4 at 0.7754 0.4583 0.9104
H ×4 at 0.7145 0.2435 0.9416
H ×4 at 0.6278 0.2955 0.1975
H ×4 at 0.7126 0.5302 0.1750
H ×4 at 0.8632 0.4218 0.5665
H ×4 at 0.2905 0.2602 0.5789
H ×4 at 0.3803 0.3044 0.3279
H ×4 at 0.3054 0.5144 0.3576
H ×4 at 0.5522 0.4036 0.3885
H ×4 at 0.5336 0.3327 0.4829
S ×4 at 0.8874 0.5004 0.1066
S ×4 at 0.8950 0.3294 0.9677
S ×4 at 0.7969 0.2297 0.1505
S ×4 at 0.7853 0.4000 0.2857
S ×4 at 0.1147 0.4888 0.4031
S ×4 at 0.1046 0.3383 0.5420
S ×4 at 0.2116 0.2299 0.3722
S ×4 at 0.2180 0.3960 0.2259
N ×4 at 0.8496 0.4380 0.9771
N ×4 at 0.7948 0.2567 0.0055
N ×4 at 0.7192 0.3069 0.2092
N ×4 at 0.7821 0.4841 0.1849
N ×4 at 0.1560 0.4473 0.5394
N ×4 at 0.2104 0.2659 0.5127
N ×4 at 0.2862 0.3049 0.3035
N ×4 at 0.2213 0.4852 0.3218
Cl ×4 at 0.5038 0.1178 0.2092
O ×4 at 0.3982 0.1098 0.2568
O ×4 at 0.6136 0.1249 0.3066
O ×4 at 0.4906 0.2000 0.1325
O ×4 at 0.5134 0.0393 0.1327
O ×4 at 0.5484 0.3381 0.4019
O ×4 at 0.5197 0.9696 0.4738
Volume 444.9 Å³ per formula unit, formation energy 0.032 eV/atom

NaZnTaP2SO12
Space group Cc (No. 9), 72 atoms in the conventional cell
Cell: a = 14.867 Å, b = 8.580 Å, c = 8.956 Å, β = 125.06 °
Na ×4 at 0.2719 0.2014 0.5341
Ta ×4 at 0.1105 0.2479 0.0617
Zn ×4 at 0.3941 0.2292 0.9446
P ×4 at 0.9977 0.4574 0.2420
P ×4 at 0.1423 0.8973 0.2504
S ×4 at 0.3510 0.4026 0.2360
O ×4 at 0.8321 0.8627 0.0654
O ×4 at 0.9062 0.5372 0.0737
O ×4 at 0.0294 0.8468 0.1083
O ×4 at 0.6623 0.6259 0.9432
O ×4 at 0.5730 0.9201 0.8960
O ×4 at 0.4579 0.6625 0.8959
O ×4 at 0.2329 0.1736 0.7465
O ×4 at 0.4543 0.1632 0.8043
O ×4 at 0.3437 0.4337 0.7562
O ×4 at 0.2672 0.3183 0.2522
O ×4 at 0.0760 0.3758 0.2021
O ×4 at 0.1475 0.0809 0.2372
Volume 233.8 Å³ per formula unit, formation energy -2.340 eV/atom

La7Pt3
Space group P6_3mc (No. 186), 20 atoms in the conventional cell
Cell: a = 10.343 Å, c = 6.493 Å
La ×2 at 0.6667 0.3333 0.5440
La ×6 at 0.8731 0.7462 0.7519
La ×6 at 0.4621 0.9241 0.5576
Pt ×6 at 0.1891 0.3782 0.8116
Volume 300.8 Å³ per formula unit, formation energy -0.681 eV/atom
Same arrangement of atoms: Ho7Rh3, Pr7Pt3, Pr7Pd3, Dy7Rh3

MoW3Te8
Space group P3m1 (No. 156), 12 atoms in the conventional cell
Cell: a = 3.509 Å, c = 37.607 Å
Te ×1 at 0.6667 0.3333 0.3307
Te ×1 at 0.6667 0.3333 0.7031
Te ×1 at 0.0000 0.0000 0.0486
Te ×1 at 0.0000 0.0000 0.4204
Te ×1 at 0.0000 0.0000 0.1448
Te ×1 at 0.0000 0.0000 0.5167
Te ×1 at 0.6667 0.3333 0.2346
Te ×1 at 0.6667 0.3333 0.6069
Mo ×1 at 0.0000 0.0000 0.2827
W ×1 at 0.6667 0.3333 0.0966
W ×1 at 0.6667 0.3333 0.4686
W ×1 at 0.0000 0.0000 0.6551
Volume 401.0 Å³ per formula unit, formation energy -0.164 eV/atom

Li6CoMn3O10
Space group P1 (No. 1), 20 atoms in the conventional cell
Cell: a = 2.861 Å, b = 7.647 Å, c = 8.031 Å, α = 104.72 °, β = 90.03 °, γ = 98.27 °
Li ×1 at 0.8139 0.6062 0.9312
Li ×1 at 0.9402 0.9629 0.4647
Li ×1 at 0.2517 0.4288 0.1165
Li ×1 at 0.3941 0.8100 0.6964
Li ×1 at 0.5648 0.1884 0.2920
Li ×1 at 0.3824 0.7810 0.1993
Mn ×1 at 0.9756 0.9923 0.0094
Mn ×1 at 0.2314 0.4101 0.5991
Mn ×1 at 0.6003 0.1987 0.7991
Co ×1 at 0.8110 0.6047 0.3972
O ×1 at 0.4075 0.8222 0.9535
O ×1 at 0.6580 0.2314 0.5593
O ×1 at 0.8123 0.5953 0.1638
O ×1 at 0.9655 0.0098 0.7588
O ×1 at 0.2390 0.4219 0.3703
O ×1 at 0.2399 0.3952 0.8341
O ×1 at 0.3770 0.7773 0.4463
O ×1 at 0.5482 0.1748 0.0353
O ×1 at 0.7994 0.5826 0.6414
O ×1 at 0.9880 0.0062 0.2324
Volume 168.0 Å³ per formula unit, formation energy -2.038 eV/atom